Crystal structures (computed, from a machine-learned potential, ±5 kJ/mol per atom)

### Na6Y4Al4Si3S9O48
Space group P1 (No. 1), 222 atoms in the conventional cell
Cell: a = 8.668 Å, b = 14.897 Å, c = 22.194 Å, α = 89.94 °, β = 89.29 °, γ = 89.99 °
Na: neighbours 5 to 9 O at 2.19–3.03 Å
Y: neighbours 6 to 8 O at 1.99–3.10 Å
Al: neighbours 4 to 6 O at 1.69–2.23 Å
Si: neighbours 4 O at 1.60–1.66 Å
S: neighbours 4 O at 1.43–1.50 Å
O: neighbours 0 to 1 Si at 1.60–1.66 Å, 0 to 1 Al at 1.69–2.23 Å, 0 to 2 Na at 2.19–3.03 Å, 0 to 1 S at 1.43–1.50 Å, 0 to 2 Y at 1.99–3.10 Å
Volume 955.3 Å³ per formula unit, formation energy -17740 kJ/mol

### Li7VN4
Space group P4_2/nmc (No. 137), 24 atoms in the conventional cell, origin choice 2
Cell: a = 6.710 Å, c = 4.841 Å
Li ×4 at 0.7500 0.7500 0.3281; neighbours 4 N at 2.10–2.32 Å
Li ×8 at 0.4866 0.5134 0.7500; neighbours 4 N at 2.06–2.11 Å
Li ×2 at 0.2500 0.7500 0.7500; neighbours 4 N at 2.05 Å
V ×2 at 0.2500 0.7500 0.2500; neighbours 4 N at 1.83 Å
N ×8 at 0.2500 0.9756 0.4631; neighbours 1 V at 1.83 Å, 7 Li at 2.05–2.32 Å
Volume 109.0 Å³ per formula unit, formation energy -946 kJ/mol

### LiCl
Space group Fm-3m (No. 225), 8 atoms in the conventional cell
Cell: a = 5.064 Å
Li ×4 at 0.5000 0.0000 0.5000; neighbours 6 Cl at 2.53 Å
Cl ×4 at 0.5000 0.0000 0.0000; neighbours 6 Li at 2.53 Å
Volume 32.5 Å³ per formula unit, formation energy -410 kJ/mol
Same arrangement of atoms: KN, EuO, NpN, TiH

### Cs2AgAlCl6
Space group Fm-3m (No. 225), 40 atoms in the conventional cell
Cell: a = 10.120 Å
Cs ×8 at 0.7500 0.2500 0.2500; neighbours 12 Cl at 3.58 Å
Al ×4 at 0.0000 0.5000 0.5000; neighbours 6 Cl at 2.33 Å
Ag ×4 at 0.5000 0.0000 0.0000; neighbours 6 Cl at 2.73 Å
Cl ×24 at 0.2300 0.5000 0.5000; neighbours 1 Al at 2.33 Å, 1 Ag at 2.73 Å, 4 Cs at 3.58 Å
Volume 259.1 Å³ per formula unit, formation energy -1800 kJ/mol
Same arrangement of atoms: Sr2NiIrO6, K2TlAuF6, Ba2YbMoO6, NiPb2WO6

### Na10Zr6Si7P2O36
Space group P1 (No. 1), 122 atoms in the conventional cell
Cell: a = 9.078 Å, b = 9.126 Å, c = 22.393 Å, α = 88.94 °, β = 89.94 °, γ = 60.28 °
Na: neighbours 5 to 8 O at 2.26–3.05 Å
Zr: neighbours 6 O at 1.96–2.24 Å
Si: neighbours 4 O at 1.60–1.65 Å
P: neighbours 4 O at 1.52–1.56 Å
O: neighbours 0 to 1 P at 1.52–1.56 Å, 1 Zr at 1.96–2.24 Å, 0 to 3 Na at 2.26–3.05 Å, 0 to 1 Si at 1.60–1.65 Å
Volume 805.3 Å³ per formula unit, formation energy -18125 kJ/mol

### CoOF
Space group Pm (No. 6), 24 atoms in the conventional cell
Cell: a = 4.550 Å, b = 2.906 Å, c = 17.945 Å, β = 91.94 °
Co ×1 at 0.0300 0.0000 0.0010; neighbours 4 O at 1.86–1.88 Å, 2 F at 2.09–2.14 Å
Co ×1 at 0.8772 0.0000 0.7517; neighbours 3 O at 1.80–1.86 Å, 3 F at 1.94–1.96 Å
Co ×1 at 0.9820 0.0000 0.5007; neighbours 2 O at 1.82 Å, 4 F at 1.98 Å
Co ×1 at 0.0795 0.0000 0.2472; neighbours 2 O at 1.83 Å, 4 F at 1.97–2.01 Å
Co ×1 at 0.4485 0.5000 0.8740; neighbours 2 O at 1.83 Å, 4 F at 1.98–2.01 Å
Co ×1 at 0.4328 0.5000 0.6277; neighbours 4 O at 1.86–1.88 Å, 2 F at 2.09–2.14 Å
Co ×1 at 0.5316 0.5000 0.3740; neighbours 4 O at 1.88 Å, 2 F at 2.09 Å
Co ×1 at 0.6185 0.5000 0.1248; neighbours 3 O at 1.80–1.85 Å, 3 F at 1.94–1.96 Å
O ×1 at 0.7112 0.5000 0.7989; neighbours 3 Co at 1.83–1.86 Å
O ×1 at 0.8777 0.5000 0.0512; neighbours 3 Co at 1.80–1.86 Å
O ×1 at 0.7094 0.0000 0.4238; neighbours 3 Co at 1.82–1.88 Å
O ×1 at 0.7968 0.0000 0.1720; neighbours 3 Co at 1.83–1.85 Å
O ×1 at 0.5992 0.0000 0.6780; neighbours 3 Co at 1.80–1.86 Å
O ×1 at 0.2548 0.0000 0.5780; neighbours 3 Co at 1.83–1.88 Å
O ×1 at 0.3557 0.0000 0.3236; neighbours 3 Co at 1.83–1.88 Å
O ×1 at 0.1922 0.5000 0.9506; neighbours 3 Co at 1.83–1.88 Å
F ×1 at 0.7670 0.5000 0.5505; neighbours 3 Co at 1.98–2.09 Å
F ×1 at 0.8673 0.5000 0.2969; neighbours 3 Co at 1.97–2.09 Å
F ×1 at 0.6729 0.0000 0.9243; neighbours 3 Co at 1.98–2.09 Å
F ×1 at 0.2111 0.0000 0.8233; neighbours 3 Co at 1.96–2.01 Å
F ×1 at 0.4040 0.0000 0.0764; neighbours 3 Co at 1.94–2.14 Å
F ×1 at 0.0792 0.5000 0.7036; neighbours 3 Co at 1.94–2.14 Å
F ×1 at 0.1983 0.5000 0.4515; neighbours 3 Co at 1.98–2.09 Å
F ×1 at 0.3033 0.5000 0.1963; neighbours 3 Co at 1.96–2.01 Å
Volume 29.6 Å³ per formula unit, formation energy -446 kJ/mol

### ErCo4B4
Space group P4_2/nmc (No. 137), 18 atoms in the conventional cell, origin choice 2
Cell: a = 4.988 Å, c = 6.944 Å
Er ×2 at 0.2500 0.7500 0.2500; neighbours 12 Co at 2.81–2.95 Å, 12 B at 2.86 Å
Co ×8 at 0.5036 0.2500 0.1134; neighbours 5 B at 2.04–2.09 Å, 6 Co at 2.46–2.95 Å, 3 Er at 2.81–2.95 Å
B ×8 at 0.0754 0.2500 0.4084; neighbours 1 B at 1.74 Å, 5 Co at 2.04–2.09 Å, 3 Er at 2.86 Å
Volume 86.4 Å³ per formula unit, formation energy -408 kJ/mol
Same arrangement of atoms: SmRh4B4, YRh4B4, TbCo4B4

### CaB2O6
Space group C2/c (No. 15), 36 atoms in the conventional cell
Cell: a = 9.152 Å, b = 10.077 Å, c = 4.483 Å, β = 99.28 °
Ca ×4 at 0.5000 0.7425 0.7500; neighbours 8 O at 2.30–2.56 Å
B ×8 at 0.8291 0.0625 0.1284; neighbours 4 O at 1.43–1.54 Å
O ×8 at 0.8556 0.0502 0.8222; neighbours 2 B at 1.43 Å, 1 Ca at 2.40 Å
O ×8 at 0.6775 0.1038 0.1416; neighbours 1 B at 1.46 Å, 1 Ca at 2.35 Å
O ×8 at 0.4191 0.6848 0.2552; neighbours 1 O at 1.49 Å, 1 B at 1.54 Å, 2 Ca at 2.30–2.56 Å
Volume 102.0 Å³ per formula unit, formation energy -1711 kJ/mol

Crystal structures (±0.05 eV per atom)

### NaAgS2O3
Space group P2_1/c (No. 14), 28 atoms in the conventional cell
Cell: a = 9.114 Å, b = 6.097 Å, c = 8.356 Å, β = 105.66 °
Na ×4 at 0.9428 0.1383 0.1718; neighbours 6 O at 2.31–2.61 Å
Ag ×4 at 0.4401 0.5158 0.7808; neighbours 3 S at 2.43–2.91 Å, 1 O at 2.67 Å
S ×4 at 0.3996 0.2878 0.5347; neighbours 1 S at 2.06 Å, 3 Ag at 2.43–2.91 Å
S ×4 at 0.1938 0.1311 0.5088; neighbours 3 O at 1.45–1.47 Å, 1 S at 2.06 Å
O ×4 at 0.0762 0.3012 0.4640; neighbours 1 S at 1.47 Å, 3 Na at 2.33–2.61 Å
O ×4 at 0.1797 0.9781 0.3693; neighbours 1 S at 1.47 Å, 2 Na at 2.33–2.53 Å, 1 Ag at 2.67 Å
O ×4 at 0.1939 0.0220 0.6627; neighbours 1 S at 1.45 Å, 1 Na at 2.31 Å
Volume 111.8 Å³ per formula unit, formation energy -9.02 eV per formula unit

### NbVH4
Space group P4/mmm (No. 123), 6 atoms in the conventional cell
Cell: a = 3.087 Å, c = 4.403 Å
Nb ×1 at 0.5000 0.5000 0.0000; neighbours 8 H at 1.95 Å
V ×1 at 0.0000 0.0000 0.5000; neighbours 8 H at 1.85 Å
H ×4 at 0.0000 0.5000 0.7308; neighbours 2 V at 1.85 Å, 2 Nb at 1.95 Å
Volume 42.0 Å³ per formula unit, formation energy -1.36 eV per formula unit
Same arrangement of atoms: Na4NO, KLaF4, TbCeO4, LaPaO4

### Na5CuO4
Space group Pbca (No. 61), 80 atoms in the conventional cell
Cell: a = 5.906 Å, b = 17.481 Å, c = 10.415 Å
Na ×8 at 0.4196 0.5645 0.4306; neighbours 4 O at 2.21–2.73 Å
Na ×8 at 0.9153 0.2487 0.4274; neighbours 4 O at 2.38–2.43 Å
Na ×8 at 0.5658 0.0009 0.3446; neighbours 5 O at 2.33–3.02 Å
Na ×8 at 0.4101 0.1727 0.3233; neighbours 4 O at 2.24–2.35 Å
Na ×8 at 0.8919 0.8639 0.3004; neighbours 5 O at 2.34–2.55 Å
Cu ×8 at 0.3109 0.8787 0.4605; neighbours 4 O at 1.86–1.90 Å
O ×8 at 0.6271 0.8822 0.4724; neighbours 1 Cu at 1.87 Å, 6 Na at 2.21–3.02 Å
O ×8 at 0.2165 0.7908 0.3673; neighbours 1 Cu at 1.90 Å, 5 Na at 2.24–2.41 Å
O ×8 at 0.1773 0.9511 0.3532; neighbours 1 Cu at 1.86 Å, 6 Na at 2.22–2.73 Å
O ×8 at 0.7384 0.6257 0.3615; neighbours 1 Cu at 1.90 Å, 5 Na at 2.27–2.48 Å
Volume 134.4 Å³ per formula unit, formation energy -12.53 eV per formula unit

### Li2FePO5
Space group Pc (No. 7), 36 atoms in the conventional cell
Cell: a = 4.830 Å, b = 5.540 Å, c = 16.197 Å, β = 107.05 °
Li ×2 at 0.5930 0.0998 0.5910; neighbours 4 O at 1.93–2.18 Å
Li ×2 at 0.8976 0.6058 0.9046; neighbours 4 O at 1.86–1.97 Å
Li ×2 at 0.4872 0.5916 0.4881; neighbours 4 O at 1.89–2.18 Å
Li ×2 at 0.1995 0.9606 0.6972; neighbours 4 O at 1.86–2.04 Å
Fe ×2 at 0.7082 0.6120 0.6998; neighbours 4 O at 1.81–1.93 Å
Fe ×2 at 0.8071 0.1073 0.8027; neighbours 4 O at 1.81–1.91 Å
P ×2 at 0.1181 0.5510 0.0978; neighbours 4 O at 1.50–1.58 Å
P ×2 at 0.4034 0.0828 0.4050; neighbours 4 O at 1.51–1.58 Å
O ×2 at 0.2911 0.3619 0.1656; neighbours 1 P at 1.57 Å, 1 Fe at 1.93 Å, 1 Li at 1.94 Å
O ×2 at 0.4427 0.9662 0.3205; neighbours 1 P at 1.58 Å, 1 Fe at 1.91 Å, 1 Li at 2.04 Å
O ×2 at 0.8510 0.4299 0.7954; neighbours 2 Fe at 1.81 Å, 1 Li at 1.97 Å
O ×2 at 0.8037 0.9354 0.7033; neighbours 2 Fe at 1.85–1.87 Å, 2 Li at 1.95–2.02 Å
O ×2 at 0.5157 0.3382 0.4131; neighbours 1 P at 1.51 Å, 2 Li at 1.89–1.91 Å
O ×2 at 0.2545 0.7960 0.1242; neighbours 1 P at 1.51 Å, 2 Li at 1.86–1.95 Å
O ×2 at 0.1194 0.4748 0.0090; neighbours 1 P at 1.50 Å, 2 Li at 1.86–1.94 Å
O ×2 at 0.5450 0.9299 0.4834; neighbours 1 P at 1.51 Å, 2 Li at 1.90–1.93 Å
O ×2 at 0.7994 0.4532 0.6046; neighbours 1 P at 1.58 Å, 1 Fe at 1.93 Å, 2 Li at 2.18 Å
O ×2 at 0.0679 0.9180 0.8883; neighbours 1 P at 1.56 Å, 1 Fe at 1.89 Å, 1 Li at 1.97 Å
Volume 103.6 Å³ per formula unit, formation energy -21.13 eV per formula unit

### Na2MgS2O12
Space group P2_1/c (No. 14), 34 atoms in the conventional cell
Cell: a = 4.891 Å, b = 8.801 Å, c = 11.669 Å, β = 90.70 °
Na ×4 at 0.3735 0.3882 0.6124; neighbours 5 O at 2.19–2.82 Å
Mg ×2 at 0.0000 0.5000 0.0000; neighbours 6 O at 1.95–2.48 Å
S ×4 at 0.4953 0.2922 0.9078; neighbours 4 O at 1.45–1.49 Å
O ×4 at 0.3960 0.3425 0.7966; neighbours 1 S at 1.45 Å, 1 Na at 2.19 Å
O ×4 at 0.3230 0.3561 0.0009; neighbours 1 S at 1.49 Å, 1 Mg at 2.03 Å, 1 Na at 2.52 Å
O ×4 at 0.4877 0.1265 0.9199; neighbours 1 S at 1.47 Å, 2 Na at 2.24–2.32 Å
O ×4 at 0.7806 0.3420 0.9269; neighbours 1 S at 1.48 Å, 1 Mg at 1.95 Å
O ×4 at 0.9933 0.5733 0.7267; neighbours 1 O at 1.20 Å, 1 Na at 2.82 Å
O ×4 at 0.9265 0.1298 0.6854; neighbours 1 O at 1.20 Å, 1 Mg at 2.48 Å
Volume 251.2 Å³ per formula unit, formation energy -26.57 eV per formula unit

### BaMn2O8
Space group Fddd (No. 70), 88 atoms in the conventional cell, origin choice 2
Cell: a = 5.365 Å, b = 14.099 Å, c = 15.273 Å
Ba ×8 at 0.8750 0.3750 0.8750; neighbours 12 O at 2.68–3.63 Å
Mn ×16 at 0.3750 0.6208 0.8750; neighbours 6 O at 1.85–1.95 Å, 2 Mn at 2.69 Å
O ×32 at 0.2535 0.3790 0.7443; neighbours 1 O at 1.31 Å, 1 Mn at 1.95 Å, 1 Ba at 2.85 Å
O ×32 at 0.6177 0.7117 0.8485; neighbours 2 Mn at 1.85–1.87 Å, 2 Ba at 2.68–3.63 Å
Volume 144.4 Å³ per formula unit, formation energy -16.39 eV per formula unit

### Li3MnVP3O12
Space group P1 (No. 1), 80 atoms in the conventional cell
Cell: a = 8.277 Å, b = 8.746 Å, c = 14.477 Å, α = 104.63 °, β = 90.12 °, γ = 117.50 °
Li: neighbours 4 O at 1.86–2.27 Å
Mn: neighbours 6 O at 1.86–2.22 Å
V: neighbours 6 O at 1.79–2.08 Å
P: neighbours 4 O at 1.48–1.58 Å
O: neighbours 1 P at 1.48–1.58 Å, 0 to 2 Li at 1.86–2.27 Å, 0 to 1 Mn at 1.86–2.22 Å, 0 to 1 V at 1.79–2.08 Å
Volume 222.7 Å³ per formula unit, formation energy -51.11 eV per formula unit

### LiMgAlF6
Space group P321 (No. 150), 27 atoms in the conventional cell
Cell: a = 8.260 Å, c = 4.486 Å
Li ×3 at 0.2975 0.2975 0.0000; neighbours 6 F at 1.92–2.10 Å
Mg ×3 at 0.6403 0.6403 0.5000; neighbours 6 F at 1.96–2.03 Å
Al ×1 at 0.0000 0.0000 0.5000; neighbours 6 F at 1.80 Å
Al ×2 at 0.3333 0.6667 0.9950; neighbours 6 F at 1.80 Å
F ×6 at 0.0958 0.2097 0.7195; neighbours 1 Al at 1.80 Å, 1 Li at 1.92 Å, 1 Mg at 2.03 Å
F ×6 at 0.4482 0.8731 0.7667; neighbours 1 Al at 1.80 Å, 1 Mg at 1.96 Å, 1 Li at 2.10 Å
F ×6 at 0.2188 0.4595 0.2213; neighbours 1 Al at 1.80 Å, 1 Mg at 2.00 Å, 1 Li at 2.02 Å
Volume 88.4 Å³ per formula unit, formation energy -34.00 eV per formula unit
Same arrangement of atoms: LiMnFeF6, LiNiTiF6, LiMnGaF6